## Crystal structures (computed, ±0.05 eV per atom)

### Y3Mn3Ga2Si
Space group P-6 (No. 174), 9 atoms in the conventional cell
Cell: a = 7.018 Å, c = 4.226 Å
Y ×3 at 0.5773 0.9984 0.5000; neighbours 3 Ga at 2.96–2.98 Å, 2 Si at 2.97 Å, 6 Mn at 3.19–3.35 Å, 6 Y at 3.62–4.23 Å
Mn ×3 at 0.2347 0.9953 0.0000; neighbours 3 Ga at 2.69–2.76 Å, 1 Si at 2.72 Å, 2 Mn at 2.88 Å, 6 Y at 3.19–3.35 Å
Ga ×1 at 0.0000 0.0000 0.5000; neighbours 6 Mn at 2.69 Å, 3 Y at 2.96 Å
Ga ×1 at 0.6667 0.3333 0.0000; neighbours 3 Mn at 2.76 Å, 6 Y at 2.98 Å
Si ×1 at 0.3333 0.6667 0.0000; neighbours 3 Mn at 2.72 Å, 6 Y at 2.97 Å
Volume 180.2 Å³ per formula unit, formation energy -4.71 eV per formula unit

### Eu2CuTe4
Space group P-4m2 (No. 115), 7 atoms in the conventional cell
Cell: a = 4.434 Å, c = 10.021 Å
Eu ×2 at 0.0000 0.5000 0.7643; neighbours 2 Cu at 3.24 Å, 9 Te at 3.28–3.77 Å, 4 Eu at 4.43 Å
Cu ×1 at 0.5000 0.5000 0.0000; neighbours 4 Te at 2.63 Å, 4 Eu at 3.24 Å
Te ×2 at 0.5000 0.0000 0.8595; neighbours 2 Cu at 2.63 Å, 5 Eu at 3.28–3.77 Å
Te ×1 at 0.5000 0.5000 0.5000; neighbours 4 Te at 3.14 Å, 4 Eu at 3.45 Å
Te ×1 at 0.0000 0.0000 0.5000; neighbours 4 Te at 3.14 Å, 4 Eu at 3.45 Å
Volume 197.0 Å³ per formula unit, formation energy -8.35 eV per formula unit

### PICl8
Space group Imma (No. 74), 80 atoms in the conventional cell
Cell: a = 11.962 Å, b = 16.211 Å, c = 11.944 Å
P ×8 at 0.2500 0.4976 0.2500; neighbours 4 Cl at 1.93 Å
I ×4 at 0.5000 0.2500 0.0706; neighbours 4 Cl at 2.49 Å
I ×4 at 0.5000 0.2500 0.5785; neighbours 4 Cl at 2.48–2.51 Å
Cl ×16 at 0.3502 0.5729 0.6663; neighbours 1 P at 1.93 Å
Cl ×4 at 0.0000 0.7500 0.2862; neighbours 1 I at 2.48 Å
Cl ×16 at 0.1682 0.5677 0.3530; neighbours 1 P at 1.94 Å
Cl ×8 at 0.0000 0.4042 0.9223; neighbours 1 I at 2.50 Å
Cl ×8 at 0.0000 0.0958 0.4311; neighbours 1 I at 2.50 Å
Cl ×8 at 0.2084 0.7500 0.5657; neighbours 1 I at 2.49 Å
Cl ×4 at 0.0000 0.2500 0.1320; neighbours 1 I at 2.51 Å
Volume 289.5 Å³ per formula unit, formation energy -5.81 eV per formula unit

### SmRh2Ga
Space group Fm-3m (No. 225), 16 atoms in the conventional cell
Cell: a = 6.446 Å
Sm ×4 at 0.0000 0.0000 0.5000; neighbours 8 Rh at 2.79 Å, 6 Ga at 3.22 Å, 12 Sm at 4.56 Å
Ga ×4 at 0.0000 0.0000 0.0000; neighbours 8 Rh at 2.79 Å, 6 Sm at 3.22 Å
Rh ×8 at 0.7500 0.2500 0.2500; neighbours 4 Ga at 2.79 Å, 4 Sm at 2.79 Å, 6 Rh at 3.22 Å
Volume 66.9 Å³ per formula unit, formation energy -3.04 eV per formula unit

### CrH3
Space group Pm-3m (No. 221), 4 atoms in the conventional cell
Cell: a = 2.751 Å
Cr ×1 at 0.5000 0.5000 0.5000; neighbours 12 H at 1.94 Å
H ×3 at 0.5000 0.0000 0.0000; neighbours 4 Cr at 1.94 Å
Volume 20.8 Å³ per formula unit, formation energy 1.14 eV per formula unit

### GdCr6Al6
Space group Immm (No. 71), 26 atoms in the conventional cell
Cell: a = 5.083 Å, b = 8.741 Å, c = 8.840 Å
Gd ×2 at 0.0000 0.5000 0.0000; neighbours 8 Al at 2.93–3.05 Å, 12 Cr at 3.32–3.36 Å
Al ×4 at 0.5000 0.6533 0.5000; neighbours 6 Cr at 2.65–2.69 Å, 3 Al at 2.68–2.87 Å, 1 Gd at 3.03 Å
Al ×4 at 0.0000 0.5000 0.6680; neighbours 6 Cr at 2.63–2.67 Å, 1 Gd at 2.93 Å, 1 Al at 2.97 Å
Al ×4 at 0.0000 0.1938 0.5000; neighbours 6 Cr at 2.60–2.72 Å, 2 Al at 2.87 Å, 2 Gd at 3.05 Å
Cr ×8 at 0.2500 0.7500 0.7500; neighbours 4 Cr at 2.53 Å, 6 Al at 2.60–2.69 Å, 2 Gd at 3.36 Å
Cr ×4 at 0.5000 0.5000 0.2409; neighbours 4 Cr at 2.53 Å, 6 Al at 2.65–2.72 Å, 2 Gd at 3.32 Å
Volume 196.4 Å³ per formula unit, formation energy -1.49 eV per formula unit